Relaxed crystal structures (computed, machine-learned potential, ±0.03 eV per atom)

Fe5O4F8
Space group F222 (No. 22), 68 atoms in the conventional cell
Cell: a = 5.287 Å, b = 9.726 Å, c = 15.939 Å
Fe ×4 at 0.2500 0.2500 0.7500; neighbours 4 O at 1.84 Å, 2 F at 2.21 Å
Fe ×8 at 0.7500 0.2500 0.5878; neighbours 4 F at 1.92–1.96 Å, 2 O at 1.97 Å
Fe ×8 at 0.5000 0.5000 0.6598; neighbours 4 F at 1.89–1.97 Å, 2 O at 1.97 Å
O ×16 at 0.4871 0.2017 0.8293; neighbours 3 Fe at 1.84–1.97 Å
F ×8 at 0.0000 0.2504 0.0000; neighbours 2 Fe at 1.92 Å
F ×16 at 0.7373 0.0483 0.5847; neighbours 2 Fe at 1.89–1.96 Å
F ×8 at 0.2500 0.0228 0.7500; neighbours 3 Fe at 1.97–2.21 Å
Volume 204.9 Å³ per formula unit, formation energy -35.17 eV per formula unit

---

Fe6OF11
Space group P1 (No. 1), 18 atoms in the conventional cell
Cell: a = 4.678 Å, b = 5.683 Å, c = 7.979 Å, α = 88.94 °, β = 89.73 °, γ = 89.52 °
Fe ×1 at 0.4964 0.1714 0.3367; neighbours 6 F at 1.98–2.10 Å
Fe ×1 at 0.5113 0.4893 0.9949; neighbours 1 O at 1.93 Å, 5 F at 2.09–2.14 Å
Fe ×1 at 0.5053 0.8289 0.6661; neighbours 6 F at 1.97–2.11 Å
Fe ×1 at 0.0066 0.6661 0.3272; neighbours 6 F at 1.99–2.15 Å
Fe ×1 at 0.9856 0.3352 0.6798; neighbours 5 F at 2.00–2.20 Å, 1 O at 2.03 Å
Fe ×1 at 0.9810 0.0229 0.9946; neighbours 1 O at 1.80 Å, 5 F at 1.97–2.12 Å
O ×1 at 0.8035 0.2810 0.9088; neighbours 3 Fe at 1.80–2.03 Å
F ×1 at 0.8063 0.6339 0.5634; neighbours 3 Fe at 1.97–2.11 Å
F ×1 at 0.8023 0.9749 0.2217; neighbours 3 Fe at 2.01–2.15 Å
F ×1 at 0.7145 0.7941 0.8996; neighbours 3 Fe at 1.97–2.11 Å
F ×1 at 0.6887 0.4764 0.2384; neighbours 3 Fe at 1.99–2.12 Å
F ×1 at 0.7038 0.1280 0.5646; neighbours 3 Fe at 2.01–2.09 Å
F ×1 at 0.3029 0.8655 0.4306; neighbours 3 Fe at 1.99–2.11 Å
F ×1 at 0.3062 0.5302 0.7629; neighbours 3 Fe at 2.00–2.10 Å
F ×1 at 0.2889 0.1983 0.1060; neighbours 3 Fe at 1.98–2.14 Å
F ×1 at 0.2065 0.0199 0.7793; neighbours 3 Fe at 1.99–2.20 Å
F ×1 at 0.1912 0.3658 0.4381; neighbours 3 Fe at 1.98–2.16 Å
F ×1 at 0.1991 0.7182 0.0871; neighbours 3 Fe at 2.09–2.13 Å
Volume 212.1 Å³ per formula unit, formation energy -42.85 eV per formula unit

---

Fe3O4F2
Space group Pmn2_1 (No. 31), 18 atoms in the conventional cell
Cell: a = 8.970 Å, b = 4.547 Å, c = 4.547 Å
Fe ×4 at 0.3417 0.2831 0.0069; neighbours 4 O at 1.88–1.94 Å, 2 F at 2.04–2.09 Å
Fe ×2 at 0.0000 0.2561 0.9724; neighbours 4 O at 1.89–1.94 Å, 2 F at 2.07 Å
O ×2 at 0.5000 0.4660 0.7960; neighbours 3 Fe at 1.90–1.94 Å
O ×4 at 0.8292 0.4360 0.8089; neighbours 3 Fe at 1.88–1.91 Å
O ×2 at 0.0000 0.9354 0.6968; neighbours 3 Fe at 1.92 Å
F ×4 at 0.3313 0.9545 0.7016; neighbours 3 Fe at 2.04–2.09 Å
Volume 92.7 Å³ per formula unit, formation energy -16.06 eV per formula unit

---

Fe5O7F3
Space group Pmn2_1 (No. 31), 30 atoms in the conventional cell
Cell: a = 14.796 Å, b = 4.564 Å, c = 4.567 Å
Fe ×4 at 0.3067 0.7861 0.0077; neighbours 4 O at 1.88–1.96 Å, 2 F at 2.06–2.12 Å
Fe ×2 at 0.5000 0.7739 0.0145; neighbours 5 O at 1.84–1.86 Å, 1 F at 2.05 Å
Fe ×4 at 0.8998 0.7569 0.9770; neighbours 4 O at 1.87–2.00 Å, 2 F at 2.04 Å
O ×4 at 0.4077 0.9552 0.8053; neighbours 3 Fe at 1.86–2.00 Å
O ×4 at 0.7984 0.9363 0.8113; neighbours 3 Fe at 1.87–1.92 Å
O ×2 at 0.0000 0.9392 0.7970; neighbours 3 Fe at 1.84–1.89 Å
O ×4 at 0.9065 0.4308 0.6907; neighbours 3 Fe at 1.85–1.98 Å
F ×4 at 0.2996 0.4526 0.7051; neighbours 3 Fe at 2.05–2.12 Å
F ×2 at 0.5000 0.4585 0.6940; neighbours 3 Fe at 2.04–2.05 Å
Volume 154.2 Å³ per formula unit, formation energy -26.02 eV per formula unit

---

Fe4O7F
Space group Cmcm (No. 63), 48 atoms in the conventional cell
Cell: a = 5.794 Å, b = 13.175 Å, c = 6.246 Å
Fe ×8 at 0.7468 0.8810 0.2500; neighbours 5 O at 1.85–1.91 Å, 1 F at 2.05 Å
Fe ×4 at 0.0000 0.8690 0.7500; neighbours 6 O at 1.84–2.17 Å
Fe ×4 at 0.5000 0.8814 0.7500; neighbours 5 O at 1.88–1.95 Å, 1 F at 2.02 Å
O ×4 at 0.5000 0.9757 0.2500; neighbours 3 Fe at 1.88 Å
O ×4 at 0.0000 0.9661 0.2500; neighbours 3 Fe at 1.85–2.17 Å
O ×16 at 0.7621 0.8721 0.9459; neighbours 3 Fe at 1.84–1.95 Å
O ×4 at 0.5000 0.7885 0.2500; neighbours 3 Fe at 1.88–2.08 Å
F ×4 at 0.0000 0.7723 0.2500; neighbours 3 Fe at 2.02–2.05 Å
Volume 119.2 Å³ per formula unit, formation energy -17.32 eV per formula unit

---

Fe3OF5
Space group Cm (No. 8), 36 atoms in the conventional cell
Cell: a = 6.507 Å, b = 6.730 Å, c = 9.535 Å, β = 90.14 °
Fe ×2 at 0.0130 0.0000 0.8239; neighbours 1 O at 2.00 Å, 5 F at 2.02–2.19 Å
Fe ×2 at 0.0236 0.0000 0.5008; neighbours 2 O at 1.82–1.90 Å, 4 F at 2.03–2.14 Å
Fe ×2 at 0.0085 0.0000 0.1767; neighbours 1 O at 1.96 Å, 5 F at 2.05–2.16 Å
Fe ×2 at 0.4828 0.0000 0.6657; neighbours 1 O at 1.90 Å, 5 F at 2.02–2.17 Å
Fe ×2 at 0.5088 0.0000 0.0004; neighbours 6 F at 1.98–2.11 Å
Fe ×2 at 0.4751 0.0000 0.3350; neighbours 1 O at 1.83 Å, 5 F at 1.99–2.03 Å
O ×2 at 0.1911 0.0000 0.6538; neighbours 3 Fe at 1.82–2.00 Å
O ×2 at 0.1941 0.0000 0.3389; neighbours 3 Fe at 1.83–1.96 Å
F ×2 at 0.2050 0.0000 0.0029; neighbours 3 Fe at 1.98–2.11 Å
F ×4 at 0.5045 0.7996 0.8354; neighbours 3 Fe at 2.02–2.11 Å
F ×4 at 0.4950 0.7998 0.4881; neighbours 3 Fe at 1.99–2.17 Å
F ×4 at 0.5028 0.8102 0.1764; neighbours 3 Fe at 1.99–2.11 Å
F ×2 at 0.7919 0.0000 0.6499; neighbours 3 Fe at 2.02–2.19 Å
F ×2 at 0.8142 0.0000 0.0076; neighbours 3 Fe at 1.99–2.18 Å
F ×2 at 0.7871 0.0000 0.3448; neighbours 3 Fe at 2.03–2.16 Å
Volume 104.4 Å³ per formula unit, formation energy -20.82 eV per formula unit


### Fe5O7F3
Space group P1 (No. 1), 30 atoms in the conventional cell
Cell: a = 4.564 Å, b = 4.565 Å, c = 14.773 Å, α = 90.12 °, β = 90.12 °, γ = 90.05 °
Fe ×1 at 0.0073 0.9945 0.0005; neighbours 4 O at 1.88–1.99 Å, 2 F at 2.00–2.02 Å
Fe ×1 at 0.9610 0.0184 0.2070; neighbours 4 O at 1.87–1.97 Å, 2 F at 2.08–2.11 Å
Fe ×1 at 0.0279 0.9746 0.3999; neighbours 5 O at 1.83–1.86 Å, 1 F at 2.08 Å
Fe ×1 at 0.9828 0.0398 0.5929; neighbours 4 O at 1.87–1.96 Å, 2 F at 2.08–2.12 Å
Fe ×1 at 0.0218 0.0094 0.7998; neighbours 4 O at 1.87–2.00 Å, 2 F at 2.03–2.06 Å
Fe ×1 at 0.5431 0.5165 0.0931; neighbours 4 O at 1.87–1.97 Å, 2 F at 2.08–2.11 Å
Fe ×1 at 0.5042 0.5077 0.5002; neighbours 4 O at 1.89–2.00 Å, 2 F at 2.00 Å
Fe ×1 at 0.4941 0.4978 0.2995; neighbours 4 O at 1.89–2.00 Å, 2 F at 2.00 Å
Fe ×1 at 0.4900 0.4634 0.7066; neighbours 4 O at 1.88–1.97 Å, 2 F at 2.06–2.11 Å
Fe ×1 at 0.4791 0.4749 0.9002; neighbours 5 O at 1.83–1.87 Å, 1 F at 2.06 Å
O ×1 at 0.1952 0.1882 0.3061; neighbours 3 Fe at 1.86–1.97 Å
O ×1 at 0.2003 0.1930 0.4920; neighbours 3 Fe at 1.86–2.00 Å
O ×1 at 0.1832 0.1882 0.6981; neighbours 3 Fe at 1.87–1.92 Å
O ×1 at 0.1981 0.1882 0.9020; neighbours 3 Fe at 1.83–1.91 Å
O ×1 at 0.6981 0.3019 0.9925; neighbours 3 Fe at 1.87–1.99 Å
O ×1 at 0.6869 0.3229 0.2001; neighbours 3 Fe at 1.87–1.93 Å
O ×1 at 0.6811 0.3168 0.5996; neighbours 3 Fe at 1.87–1.93 Å
O ×1 at 0.6895 0.2937 0.8079; neighbours 3 Fe at 1.86–2.00 Å
O ×1 at 0.3113 0.6880 0.9938; neighbours 3 Fe at 1.86–1.97 Å
O ×1 at 0.3115 0.6904 0.3999; neighbours 3 Fe at 1.83–1.92 Å
O ×1 at 0.3039 0.6798 0.8067; neighbours 3 Fe at 1.85–1.98 Å
O ×1 at 0.8172 0.8219 0.1002; neighbours 3 Fe at 1.87–1.93 Å
O ×1 at 0.8137 0.8071 0.4938; neighbours 3 Fe at 1.86–1.97 Å
O ×1 at 0.8088 0.8021 0.3078; neighbours 3 Fe at 1.86–2.00 Å
F ×1 at 0.2041 0.2145 0.1023; neighbours 3 Fe at 2.02–2.11 Å
F ×1 at 0.7064 0.2960 0.3999; neighbours 3 Fe at 2.00–2.08 Å
F ×1 at 0.3001 0.7153 0.1977; neighbours 3 Fe at 2.01–2.11 Å
F ×1 at 0.2884 0.7036 0.6020; neighbours 3 Fe at 2.01–2.11 Å
F ×1 at 0.8015 0.7919 0.8985; neighbours 3 Fe at 2.00–2.06 Å
F ×1 at 0.7893 0.7995 0.6994; neighbours 3 Fe at 2.06–2.12 Å
Volume 153.9 Å³ per formula unit, formation energy -25.93 eV per formula unit

### Fe4O5F3
Space group P-1 (No. 2), 24 atoms in the conventional cell
Cell: a = 4.597 Å, b = 5.943 Å, c = 9.171 Å, α = 90.20 °, β = 91.41 °, γ = 90.48 °
Fe ×2 at 0.9367 0.2513 0.2557; neighbours 3 O at 1.87–1.90 Å, 3 F at 2.01–2.10 Å
Fe ×2 at 0.9703 0.7557 0.2680; neighbours 4 O at 1.88–2.00 Å, 2 F at 2.04–2.10 Å
Fe ×1 at 0.5000 0.5000 0.5000; neighbours 4 O at 1.93–1.97 Å, 2 F at 2.00 Å
Fe ×1 at 0.5000 0.0000 0.5000; neighbours 4 O at 1.85 Å, 2 F at 2.06 Å
Fe ×1 at 0.5000 0.5000 0.0000; neighbours 4 O at 1.95–2.00 Å, 2 F at 2.05 Å
Fe ×1 at 0.5000 0.0000 0.0000; neighbours 4 O at 1.85–1.87 Å, 2 F at 2.10 Å
O ×2 at 0.2089 0.4970 0.6486; neighbours 3 Fe at 1.87–1.93 Å
O ×2 at 0.2144 0.9969 0.6402; neighbours 3 Fe at 1.86–1.91 Å
O ×2 at 0.3125 0.7609 0.4065; neighbours 3 Fe at 1.85–2.00 Å
O ×2 at 0.3097 0.2339 0.9029; neighbours 3 Fe at 1.87–2.00 Å
O ×2 at 0.3154 0.7593 0.9076; neighbours 3 Fe at 1.85–1.95 Å
F ×2 at 0.1835 0.5011 0.1531; neighbours 3 Fe at 2.05–2.10 Å
F ×2 at 0.1826 0.0064 0.1609; neighbours 3 Fe at 2.04–2.10 Å
F ×2 at 0.2890 0.2553 0.3900; neighbours 3 Fe at 2.00–2.06 Å
Volume 125.2 Å³ per formula unit, formation energy -22.34 eV per formula unit